## Polymorphs of Ho2Si2O7 (calculated, machine-learned potential, ±7 kJ/mol)

1) Pnma, 138.6 Å³ per formula unit, relative energy 0.0 kJ/mol; a = 13.630 Å, b = 8.133 Å, c = 5.000 Å
   Ho: 7 O at 2.22–2.48 Å
   Si: 4 O at 1.60–1.67 Å
   O: 1 to 2 Si at 1.60–1.67 Å, 2 Ho at 2.22–2.48 Å

2) P-1, 129.4 Å³ per formula unit, relative energy 3.9 kJ/mol; a = 6.580 Å, b = 6.604 Å, c = 11.951 Å, α = 94.2 °, β = 90.9 °, γ = 91.8 °
   Ho: 8 to 9 O at 2.18–3.13 Å
   Si: 4 O at 1.59–1.72 Å
   O: 1 to 2 Si at 1.59–1.72 Å, 1 to 3 Ho at 2.18–3.13 Å

---

## Polymorphs of Ho2TeO6 (±7 meV/atom)

1) P2_12_12_1, 116.8 Å³ per formula unit, energy above the lowest 0 meV/atom; a = 5.232 Å, b = 9.027 Å, c = 9.889 Å
   Ho: 7 to 8 O at 2.22–3.10 Å
   Te: 6 O at 1.89–1.95 Å
   O: 1 Te at 1.89–1.95 Å, 2 to 3 Ho at 2.22–3.10 Å
2) P321, 121.0 Å³ per formula unit, energy above the lowest 13 meV/atom; a = 9.004 Å, c = 5.172 Å
   Ho: 6 to 8 O at 2.19–3.15 Å
   Te: 6 O at 1.91 Å
   O: 1 Te at 1.91 Å, 2 to 3 Ho at 2.19–3.15 Å
3) P4_2/mnm, 120.7 Å³ per formula unit, energy above the lowest 80 meV/atom; a = 4.921 Å, c = 9.966 Å
   Ho: 6 O at 2.22–2.28 Å
   Te: 6 O at 1.92 Å
   O: 1 Te at 1.92 Å, 2 Ho at 2.22–2.28 Å

---

## Polymorphs of Ho2WO6 (±1.4 kcal/mol)

1) P2_12_12_1, 115.1 Å³ per formula unit, relative energy 4.2 kcal/mol; a = 5.191 Å, b = 9.000 Å, c = 9.852 Å
   Ho: 7 to 9 O at 2.22–3.21 Å
   W: 6 O at 1.84–2.01 Å
   O: 1 W at 1.84–2.01 Å, 2 to 3 Ho at 2.22–3.21 Å
2) P2_12_12_1, 114.6 Å³ per formula unit, relative energy 6.0 kcal/mol; a = 5.206 Å, b = 8.511 Å, c = 20.695 Å
   Ho: 7 to 8 O at 2.20–2.89 Å
   W: 6 O at 1.83–2.14 Å
   O: 1 W at 1.83–2.14 Å, 2 to 3 Ho at 2.20–2.89 Å
3) C2/c, 112.1 Å³ per formula unit, relative energy 3.2 kcal/mol; a = 16.143 Å, b = 10.953 Å, c = 5.320 Å, β = 107.6 °
   Ho: 8 O at 2.16–2.75 Å
   W: 6 O at 1.80–2.79 Å
   O: 2 to 4 Ho at 2.16–2.75 Å, 0 to 2 W at 1.80–2.79 Å
4) P2/c, 110.0 Å³ per formula unit, relative energy 0.0 kcal/mol; a = 7.574 Å, b = 5.311 Å, c = 11.306 Å, β = 104.6 °
   Ho: 8 O at 2.23–3.14 Å
   W: 6 O at 1.83–2.08 Å
   O: 1 W at 1.83–2.08 Å, 2 to 3 Ho at 2.23–3.14 Å